Polymorphs of Mg14MoGa (computed, ±10 kJ/mol)

A) P-6m2, 334.1 Å³ per formula unit, relative energy 0.0 kJ/mol
   Mg: 10 to 12 Mg at 2.97–3.25 Å, 0 to 2 Mo at 2.99–3.11 Å, 0 to 2 Ga at 3.06–3.11 Å
   Ga: 12 Mg at 3.06–3.11 Å
   Mo: 12 Mg at 2.99–3.11 Å

B) Amm2, 334.6 Å³ per formula unit, relative energy 8.5 kJ/mol
   Mg: 8 to 12 Mg at 3.01–3.23 Å, 0 to 2 Ga at 2.98–3.15 Å, 0 to 2 Mo at 2.95–3.14 Å
   Ga: 10 Mg at 2.98–3.15 Å, 2 Mo at 3.07 Å
   Mo: 10 Mg at 2.95–3.14 Å, 2 Ga at 3.07 Å